Relaxed crystal structures (calculated, ±0.03 eV per atom)

### Fe3C9S2O9
Space group P-1 (No. 2), 46 atoms in the conventional cell
Cell: a = 6.568 Å, b = 8.970 Å, c = 12.851 Å, α = 82.99 °, β = 85.21 °, γ = 68.81 °
Fe ×2 at 0.9123 0.8009 0.3394
Fe ×2 at 0.1637 0.2642 0.8396
Fe ×2 at 0.7869 0.0878 0.2452
C ×2 at 0.1901 0.0913 0.5475
C ×2 at 0.7057 0.1947 0.1202
C ×2 at 0.9316 0.4321 0.8807
C ×2 at 0.0148 0.8218 0.7361
C ×2 at 0.8104 0.2761 0.6190
C ×2 at 0.3388 0.3818 0.8216
C ×2 at 0.5789 0.2241 0.3263
C ×2 at 0.2424 0.1727 0.9681
C ×2 at 0.1299 0.3848 0.6188
S ×2 at 0.5988 0.9215 0.2558
S ×2 at 0.9537 0.1255 0.8152
O ×2 at 0.6627 0.2583 0.0382
O ×2 at 0.7905 0.5380 0.9104
O ×2 at 0.4488 0.3099 0.3768
O ×2 at 0.8940 0.7596 0.7280
O ×2 at 0.7461 0.9728 0.5269
O ×2 at 0.3647 0.6759 0.4077
O ×2 at 0.5501 0.5442 0.1891
O ×2 at 0.2877 0.1122 0.0507
O ×2 at 0.8465 0.4973 0.4126
Volume 350.0 Å³ per formula unit, formation energy -17.17 eV per formula unit

---

### FeCSO7
Space group P-1 (No. 2), 20 atoms in the conventional cell
Cell: a = 5.093 Å, b = 6.260 Å, c = 7.975 Å, α = 92.91 °, β = 96.26 °, γ = 92.60 °
Fe ×2 at 0.1936 0.2402 0.3228
C ×2 at 0.2604 0.2509 0.0320
S ×2 at 0.2620 0.7547 0.4253
O ×2 at 0.7015 0.7504 0.1204
O ×2 at 0.0302 0.2287 0.0797
O ×2 at 0.4546 0.2742 0.1480
O ×2 at 0.2358 0.9222 0.3043
O ×2 at 0.1406 0.5549 0.3431
O ×2 at 0.8665 0.1844 0.4238
O ×2 at 0.5449 0.7288 0.4784
Volume 126.0 Å³ per formula unit, formation energy -13.19 eV per formula unit

---

### Fe3C9TeSO9
Space group P-1 (No. 2), 46 atoms in the conventional cell
Cell: a = 6.823 Å, b = 9.167 Å, c = 12.820 Å, α = 93.81 °, β = 93.93 °, γ = 111.33 °
Fe ×2 at 0.4144 0.7799 0.1589
Fe ×2 at 0.2888 0.6983 0.3426
Fe ×2 at 0.1327 0.4104 0.2448
Te ×2 at 0.5204 0.5790 0.2487
C ×2 at 0.3980 0.7025 0.0265
C ×2 at 0.4865 0.1266 0.6123
C ×2 at 0.2042 0.2733 0.3201
C ×2 at 0.2714 0.5828 0.4510
C ×2 at 0.1011 0.7804 0.3846
C ×2 at 0.3110 0.0942 0.8257
C ×2 at 0.8590 0.3210 0.2700
C ×2 at 0.3294 0.9412 0.1357
C ×2 at 0.1052 0.3125 0.1168
S ×2 at 0.0908 0.6236 0.1896
O ×2 at 0.1355 0.0158 0.8159
O ×2 at 0.2843 0.0459 0.1183
O ×2 at 0.6191 0.3502 0.0586
O ×2 at 0.6865 0.2554 0.2834
O ×2 at 0.2641 0.5158 0.5240
O ×2 at 0.3461 0.0153 0.5801
O ×2 at 0.0178 0.1676 0.5888
O ×2 at 0.2492 0.1865 0.3668
O ×2 at 0.0852 0.2552 0.0329
Volume 370.8 Å³ per formula unit, formation energy -16.75 eV per formula unit

* * *

Relaxed crystal structures (±0.7 kcal/mol per atom)

FeC3SeO3
Space group P-1 (No. 2), 32 atoms in the conventional cell
Cell: a = 6.489 Å, b = 7.551 Å, c = 11.666 Å, α = 85.21 °, β = 74.77 °, γ = 77.80 °
Fe ×2 at 0.3673 0.4965 0.2710; neighbours 3 C at 1.78–1.80 Å, 2 Se at 2.35–2.37 Å, 1 Fe at 2.56 Å
Fe ×2 at 0.7931 0.1711 0.7699; neighbours 3 C at 1.78 Å, 2 Se at 2.35 Å, 1 Fe at 2.56 Å
C ×2 at 0.4097 0.2867 0.3550; neighbours 1 O at 1.15 Å, 1 Fe at 1.80 Å
C ×2 at 0.1511 0.7987 0.0911; neighbours 1 O at 1.14 Å, 1 Fe at 1.79 Å
C ×2 at 0.5455 0.0931 0.8340; neighbours 1 O at 1.14 Å, 1 Fe at 1.78 Å
C ×2 at 0.3581 0.4825 0.7952; neighbours 1 O at 1.14 Å, 1 Fe at 1.78 Å
C ×2 at 0.0327 0.0465 0.2643; neighbours 1 O at 1.14 Å, 1 Fe at 1.80 Å
C ×2 at 0.6633 0.5975 0.8572; neighbours 1 O at 1.14 Å, 1 Fe at 1.78 Å
Se ×2 at 0.0031 0.6316 0.3547; neighbours 1 Se at 2.30 Å, 2 Fe at 2.35 Å
Se ×2 at 0.2722 0.7219 0.4162; neighbours 1 Se at 2.30 Å, 2 Fe at 2.36 Å
O ×2 at 0.1829 0.4658 0.8380; neighbours 1 C at 1.14 Å
O ×2 at 0.3875 0.0407 0.8724; neighbours 1 C at 1.14 Å
O ×2 at 0.9248 0.1862 0.2860; neighbours 1 C at 1.14 Å
O ×2 at 0.4380 0.1505 0.4053; neighbours 1 C at 1.15 Å
O ×2 at 0.6794 0.6613 0.9392; neighbours 1 C at 1.14 Å
O ×2 at 0.8833 0.2202 0.9977; neighbours 1 C at 1.14 Å
Volume 134.7 Å³ per formula unit, formation energy -129 kcal/mol

---

Fe2WC10Se2O10
Space group P-1 (No. 2), 50 atoms in the conventional cell
Cell: a = 6.611 Å, b = 9.264 Å, c = 13.324 Å, α = 81.14 °, β = 82.57 °, γ = 84.93 °
Fe ×2 at 0.2865 0.0030 0.2714; neighbours 3 C at 1.78–1.81 Å, 2 Se at 2.36 Å, 1 W at 2.80 Å
Fe ×2 at 0.3666 0.3297 0.3647; neighbours 3 C at 1.79 Å, 2 Se at 2.37 Å, 1 W at 2.78 Å
W ×2 at 0.5929 0.7281 0.8361; neighbours 4 C at 2.03 Å, 2 Se at 2.55 Å, 2 Fe at 2.78–2.80 Å
C ×2 at 0.6597 0.3889 0.1332; neighbours 1 O at 1.14 Å, 1 W at 2.03 Å
C ×2 at 0.4056 0.5868 0.6216; neighbours 1 O at 1.14 Å, 1 Fe at 1.79 Å
C ×2 at 0.5888 0.1516 0.0669; neighbours 1 O at 1.14 Å, 1 W at 2.04 Å
C ×2 at 0.9219 0.0451 0.7893; neighbours 1 O at 1.14 Å, 1 Fe at 1.81 Å
C ×2 at 0.2195 0.5029 0.3599; neighbours 1 O at 1.14 Å, 1 Fe at 1.80 Å
C ×2 at 0.7123 0.5184 0.8695; neighbours 1 O at 1.14 Å, 1 W at 2.04 Å
C ×2 at 0.7827 0.7522 0.9407; neighbours 1 O at 1.14 Å, 1 W at 2.04 Å
C ×2 at 0.5454 0.1410 0.7773; neighbours 1 O at 1.14 Å, 1 Fe at 1.80 Å
C ×2 at 0.3034 0.2580 0.4967; neighbours 1 O at 1.14 Å, 1 Fe at 1.79 Å
C ×2 at 0.7806 0.0906 0.6030; neighbours 1 O at 1.14 Å, 1 Fe at 1.78 Å
Se ×2 at 0.1029 0.2265 0.3003; neighbours 2 Fe at 2.36 Å, 1 W at 2.55 Å
Se ×2 at 0.4385 0.8805 0.6851; neighbours 2 Fe at 2.37 Å, 1 W at 2.55 Å
O ×2 at 0.2247 0.6001 0.1109; neighbours 1 C at 1.14 Å
O ×2 at 0.6876 0.0867 0.0101; neighbours 1 C at 1.14 Å
O ×2 at 0.2643 0.5319 0.6092; neighbours 1 C at 1.14 Å
O ×2 at 0.8712 0.3859 0.6443; neighbours 1 C at 1.14 Å
O ×2 at 0.2003 0.5433 0.8852; neighbours 1 C at 1.14 Å
O ×2 at 0.0556 0.0757 0.8261; neighbours 1 C at 1.14 Å
O ×2 at 0.5534 0.7628 0.1938; neighbours 1 C at 1.14 Å
O ×2 at 0.7339 0.7895 0.4192; neighbours 1 C at 1.14 Å
O ×2 at 0.8902 0.7663 0.9983; neighbours 1 C at 1.14 Å
O ×2 at 0.1791 0.8525 0.4787; neighbours 1 C at 1.14 Å
Volume 398.7 Å³ per formula unit, formation energy -415 kcal/mol

---

Fe6Sn2C23O23
Space group P-1 (No. 2), 108 atoms in the conventional cell
Cell: a = 8.851 Å, b = 12.476 Å, c = 16.188 Å, α = 95.94 °, β = 104.93 °, γ = 100.10 °
Fe ×2 at 0.6481 0.7673 0.7337; neighbours 4 C at 1.79–1.82 Å, 1 Sn at 2.55 Å, 1 Fe at 2.86 Å
Fe ×2 at 0.1738 0.8669 0.1426; neighbours 4 C at 1.79–2.03 Å, 2 Sn at 2.56–2.58 Å, 1 Fe at 2.73 Å
Fe ×2 at 0.7266 0.8742 0.5976; neighbours 4 C at 1.78–1.83 Å, 1 Sn at 2.53 Å, 1 Fe at 2.86 Å
Fe ×2 at 0.1019 0.0770 0.8387; neighbours 4 C at 1.80–1.98 Å, 2 Sn at 2.57–2.61 Å, 1 Fe at 2.73 Å
Fe ×2 at 0.1762 0.4543 0.8367; neighbours 4 C at 1.79–1.82 Å, 1 Sn at 2.55 Å, 1 Fe at 2.88 Å
Fe ×2 at 0.0224 0.6372 0.3357; neighbours 4 C at 1.79–1.82 Å, 1 Sn at 2.56 Å, 1 Fe at 2.88 Å
Sn ×2 at 0.1750 0.0414 0.2438; neighbours 4 Fe at 2.53–2.58 Å
Sn ×2 at 0.9855 0.7432 0.2069; neighbours 4 Fe at 2.55–2.61 Å
C ×2 at 0.1827 0.0188 0.4503; neighbours 1 O at 1.14 Å, 1 Fe at 1.78 Å
C ×2 at 0.8676 0.7021 0.3590; neighbours 1 O at 1.14 Å, 1 Fe at 1.81 Å
C ×2 at 0.7029 0.0383 0.9021; neighbours 1 O at 1.14 Å, 1 Fe at 1.80 Å
C ×2 at 0.1625 0.7153 0.4323; neighbours 1 O at 1.14 Å, 1 Fe at 1.79 Å
C ×2 at 0.5098 0.1572 0.2668; neighbours 1 O at 1.14 Å, 1 Fe at 1.82 Å
C ×2 at 0.1442 0.0580 0.7353; neighbours 1 O at 1.14 Å, 1 Fe at 1.81 Å
C ×2 at 0.6609 0.5978 0.1907; neighbours 1 O at 1.14 Å, 1 Fe at 1.82 Å
C ×2 at 0.0043 0.4887 0.8658; neighbours 1 O at 1.14 Å, 1 Fe at 1.81 Å
C ×2 at 0.4405 0.0597 0.4070; neighbours 1 O at 1.14 Å, 1 Fe at 1.80 Å
C ×2 at 0.3914 0.2424 0.4846; neighbours 1 O at 1.14 Å, 1 Fe at 1.83 Å
C ×2 at 0.8121 0.4062 0.6952; neighbours 1 O at 1.14 Å, 1 Fe at 1.81 Å
C ×2 at 0.0911 0.1782 0.3882; neighbours 1 O at 1.14 Å, 1 Fe at 1.81 Å
C ×2 at 0.5158 0.6464 0.6616; neighbours 1 O at 1.14 Å, 1 Fe at 1.82 Å
C ×2 at 0.2961 0.1611 0.8949; neighbours 1 O at 1.14 Å, 1 Fe at 1.80 Å
C ×2 at 0.2390 0.5900 0.8104; neighbours 1 O at 1.14 Å, 1 Fe at 1.82 Å
C ×2 at 0.8527 0.0501 0.1285; neighbours 1 O at 1.14 Å, 1 Fe at 1.80 Å
C ×2 at 0.9578 0.5100 0.3742; neighbours 1 O at 1.14 Å, 1 Fe at 1.82 Å
C ×2 at 0.8355 0.2503 0.9340; neighbours 1 O at 1.14 Å, 1 Fe at 1.79 Å
C ×2 at 0.3310 0.8411 0.2293; neighbours 1 O at 1.15 Å, 1 Fe at 1.80 Å
C ×2 at 0.6456 0.7392 0.8395; neighbours 1 O at 1.14 Å, 1 Fe at 1.79 Å
C ×2 at 0.2779 0.4669 0.9493; neighbours 1 O at 1.14 Å, 1 Fe at 1.79 Å
C ×2 at 0.9730 0.8901 0.0582; neighbours 1 O at 1.17 Å, 2 Fe at 1.98–2.03 Å
C ×2 at 0.8256 0.7122 0.7432; neighbours 1 O at 1.14 Å, 1 Fe at 1.80 Å
O ×2 at 0.7479 0.2412 0.5037; neighbours 1 C at 1.14 Å
O ×2 at 0.5529 0.6267 0.2039; neighbours 1 C at 1.14 Å
O ×2 at 0.0982 0.4856 0.1120; neighbours 1 C at 1.14 Å
O ×2 at 0.2255 0.2565 0.6209; neighbours 1 C at 1.14 Å
O ×2 at 0.5670 0.4309 0.3812; neighbours 1 C at 1.14 Å
O ×2 at 0.4359 0.8215 0.2795; neighbours 1 C at 1.15 Å
O ×2 at 0.4243 0.2078 0.9283; neighbours 1 C at 1.14 Å
O ×2 at 0.7188 0.3244 0.2046; neighbours 1 C at 1.14 Å
O ×2 at 0.1203 0.9497 0.4786; neighbours 1 C at 1.14 Å
O ×2 at 0.1672 0.6793 0.0155; neighbours 1 C at 1.14 Å
O ×2 at 0.0651 0.3273 0.2484; neighbours 1 C at 1.14 Å
O ×2 at 0.6095 0.1116 0.2629; neighbours 1 C at 1.14 Å
O ×2 at 0.9265 0.8826 0.9829; neighbours 1 C at 1.17 Å
O ×2 at 0.9752 0.2081 0.3843; neighbours 1 C at 1.14 Å
O ×2 at 0.3451 0.4796 0.0210; neighbours 1 C at 1.14 Å
O ×2 at 0.6386 0.7176 0.9053; neighbours 1 C at 1.14 Å
O ×2 at 0.6183 0.9840 0.9312; neighbours 1 C at 1.14 Å
O ×2 at 0.8191 0.9569 0.3271; neighbours 1 C at 1.14 Å
O ×2 at 0.1868 0.8716 0.8916; neighbours 1 C at 1.14 Å
O ×2 at 0.4560 0.9851 0.5862; neighbours 1 C at 1.14 Å
O ×2 at 0.7035 0.4339 0.7089; neighbours 1 C at 1.14 Å
O ×2 at 0.5341 0.6838 0.4652; neighbours 1 C at 1.14 Å
O ×2 at 0.9205 0.4326 0.4022; neighbours 1 C at 1.14 Å
Volume 839.8 Å³ per formula unit, formation energy -912 kcal/mol